TlFeS2 polymorphs (calculated, from a machine-learned potential, ±0.6 kcal/mol)

a) I-4m2, 88.8 Å³ per formula unit, energy above the lowest 4.4 kcal/mol; a = 3.658 Å, c = 13.269 Å
   Tl (0.500, 0.000, 0.250): 8 S at 3.26 Å
   Fe (0.500, 0.500, 0.500): 4 S at 2.26 Å
   S (0.000, 0.500, 0.399): 2 Fe at 2.26 Å, 4 Tl at 3.26 Å
b) C2/m, 92.4 Å³ per formula unit, energy above the lowest 0.0 kcal/mol; a = 11.631 Å, b = 5.337 Å, c = 6.757 Å, β = 118.2 °
   Tl (0.674, 0.000, 0.637): 6 S at 3.08–3.41 Å
   Fe (0.500, 0.750, 0.000): 4 S at 2.22 Å, 1 Fe at 2.67 Å
   S (0.828, 0.500, 0.908): 2 Fe at 2.24 Å, 3 Tl at 3.08–3.25 Å
   S (0.537, 0.500, 0.288): 2 Fe at 2.22 Å, 3 Tl at 3.15–3.41 Å